Reaction energies between solids at 0 K (calculated, machine-learned potential)

6 BeO + Hf3N4 → 2 Be3N2 + 3 HfO2   69 ± 15 kcal/mol
SrO + ZnF2 → SrF2 + ZnO   -52 ± 1.9 kcal/mol
3 BeSe + Al2O3 → 3 BeO + Al2Se3   -11 ± 8 kcal/mol

---

Lowest-energy products of mixtures of solids, 0 K

BeO + Tc2O7: no products of lower energy found
9 TiS2 + 9 CuS -> 5 TiS3 + 2 Cu4TiS4 + CuTi2S4   -1.31 ± 0.9 eV
ZrI4 + LaI3: no products of lower energy found

---

BeO + Tm2O3: no products of lower energy found

Rb2S + Np ⟶ 2 Rb + NpS
Formation energies (kcal/mol): Rb2S -84; Np 0; Rb 0; NpS -88.
ΔE = 2×(0) + 1×(-88) − 1×(-84) − 1×(0) = -4 ± 8 kcal/mol

---

Reaction energies between solids at 0 K

BeO + 3 Al2O3 -> BeAl6O10   0 ± 7 kcal/mol
3 CsI + ScI3 -> Cs3ScI6   1 ± 1.7 kcal/mol
CsBr + FeBr2 -> CsFeBr3   −8 ± 0.8 kcal/mol
CdSe + ZnSe -> ZnCdSe2   1 ± 3 kcal/mol
4 BaO + 3 IrO2 -> Ba4Ir3O10   −67 ± 7 kcal/mol
3 BaO + Sb2O3 -> Ba3Sb2O6   −63 ± 4 kcal/mol
BaF2 + 6 HF -> BaH6F8   −29 ± 11 kcal/mol
K2O + 5 SO3 -> K2S5O16   −186 ± 12 kcal/mol
5 Sb2O5 + 3 K2O -> 2 K3Sb5O14   −329 ± 15 kcal/mol
5 B2O3 + Tl2O -> 2 TlB5O8   −43 ± 11 kcal/mol

---

Lowest-energy products of mixtures of solids, 0 K

BeO + Ta: no products of lower energy found
Nb2O5 + Co: no products of lower energy found

---

BeO + Zn: no products of lower energy found
KCl + AuCl3 = KAuCl4   -0.58 ± 0.04 eV
Er2O3 + 2 SnO2 = Er2Sn2O7   -0.85 ± 0.18 eV
Sc2Se3 + ReSe2: no products of lower energy found
IrS2 + 4 Na = Ir + 2 Na2S   -6.33 ± 0.2 eV
KI + CsI: no products of lower energy found
PtI4 + FeI2: no products of lower energy found
SmBr3 + OsBr4: no products of lower energy found

---

Crystal structures (±4 kJ/mol per atom)

BeThO3
Space group Pm-3m (No. 221), 5 atoms in the conventional cell
Cell: a = 3.618 Å
Th ×1 at 0.0000 0.0000 0.0000
Be ×1 at 0.5000 0.5000 0.5000
O ×3 at 0.5000 0.5000 0.0000
Volume 47.4 Å³ per formula unit, formation energy -1658 kJ/mol
Same arrangement of atoms: BeNdO3, SrTaO3, EuAuO3, LiTmO3

---

BeTmO3
Space group Cmm2 (No. 35), 10 atoms in the conventional cell
Cell: a = 4.300 Å, b = 5.026 Å, c = 4.483 Å
Tm ×2 at 0.0000 0.0000 0.9031
Be ×2 at 0.0000 0.5000 0.4234
O ×2 at 0.0000 0.5000 0.0661
O ×4 at 0.7500 0.7500 0.5537
Volume 48.4 Å³ per formula unit, formation energy -1380 kJ/mol

---

BeUO3
Space group Pm-3m (No. 221), 5 atoms in the conventional cell
Cell: a = 3.559 Å
U ×1 at 0.0000 0.0000 0.0000
Be ×1 at 0.5000 0.5000 0.5000
O ×3 at 0.5000 0.5000 0.0000
Volume 45.1 Å³ per formula unit, formation energy -1508 kJ/mol
Same arrangement of atoms: CsEuF3, PuGaO3, RbPbCl3, BeCeO3

---

Lowest-energy products of mixtures of solids, 0 K

BeO + Lu2O3: no products of lower energy found
RbI + Sc: no products of lower energy found
Tb2Te3 + Al: no products of lower energy found
2 TlBr3 + 2 Sm = TlBr + TlSm2Br5   -310 ± 5 kcal/mol